# Relaxed crystal structures (calculated, ±1.2 kcal/mol per atom)

### SmFe4Al8
Space group I4/mmm (No. 139), 26 atoms in the conventional cell
Cell: a = 8.741 Å, c = 5.024 Å
Sm ×2 at 0.5000 0.5000 0.5000; neighbours 12 Al at 2.99–3.18 Å, 8 Fe at 3.34 Å
Al ×8 at 0.0000 0.3417 0.0000; neighbours 4 Fe at 2.64 Å, 5 Al at 2.72–2.79 Å, 1 Sm at 2.99 Å
Al ×8 at 0.0000 0.7772 0.5000; neighbours 4 Fe at 2.53 Å, 6 Al at 2.72–2.79 Å, 2 Sm at 3.18 Å
Fe ×8 at 0.7500 0.7500 0.2500; neighbours 2 Fe at 2.51 Å, 8 Al at 2.53–2.64 Å, 2 Sm at 3.34 Å
Volume 191.9 Å³ per formula unit, formation energy -116 kcal/mol

### K2W2O5
Space group Imma (No. 74), 36 atoms in the conventional cell
Cell: a = 5.594 Å, b = 15.638 Å, c = 5.542 Å
K ×8 at 0.0000 0.8789 0.5022; neighbours 10 O at 2.71–2.82 Å
W ×4 at 0.0000 0.5000 0.0000; neighbours 6 O at 1.97–2.01 Å
W ×4 at 0.5000 0.7500 0.5135; neighbours 4 O at 1.91 Å
O ×8 at 0.2500 0.5017 0.7500; neighbours 2 W at 1.97 Å, 4 K at 2.71–2.76 Å
O ×8 at 0.5000 0.8718 0.4895; neighbours 2 W at 1.91–2.01 Å, 4 K at 2.73–2.82 Å
O ×4 at 0.2500 0.7500 0.7500; neighbours 2 W at 1.92 Å, 4 K at 2.81 Å
Volume 121.2 Å³ per formula unit, formation energy -383 kcal/mol